## Crystal structures (computed, machine-learned potential, ±5 kJ/mol per atom)

Nb2FeB2
Space group P4/mbm (No. 127), 10 atoms in the conventional cell
Cell: a = 5.904 Å, c = 3.250 Å
Nb ×4 at 0.6809 0.1809 0.5000; neighbours 6 B at 2.39 Å, 4 Fe at 2.71 Å, 7 Nb at 3.02–3.25 Å
Fe ×2 at 0.5000 0.5000 0.0000; neighbours 4 B at 2.40 Å, 8 Nb at 2.71 Å, 2 Fe at 3.25 Å
B ×4 at 0.1078 0.6078 0.0000; neighbours 1 B at 1.80 Å, 6 Nb at 2.39 Å, 2 Fe at 2.40 Å
Volume 56.6 Å³ per formula unit, formation energy −321 kJ/mol

---

NbFeB
Space group P-6m2 (No. 187), 3 atoms in the conventional cell
Cell: a = 3.673 Å, c = 2.940 Å
Nb ×1 at 0.3333 0.6667 0.5000; neighbours 6 B at 2.58 Å, 6 Fe at 2.58 Å, 8 Nb at 2.94–3.67 Å
Fe ×1 at 0.6667 0.3333 0.0000; neighbours 3 B at 2.12 Å, 6 Nb at 2.58 Å, 2 Fe at 2.94 Å
B ×1 at 0.0000 0.0000 0.0000; neighbours 3 Fe at 2.12 Å, 6 Nb at 2.58 Å
Volume 34.4 Å³ per formula unit, formation energy −33 kJ/mol

---

Nd2Fe23B3
Space group I-43d (No. 220), 224 atoms in the conventional cell
Cell: a = 14.057 Å
Nd ×16 at 0.4423 0.0577 0.9423; neighbours 20 Fe at 3.01–3.30 Å, 3 B at 3.30 Å
Fe ×48 at 0.8172 0.6274 0.1228; neighbours 2 B at 2.14–2.16 Å, 10 Fe at 2.46–2.85 Å, 2 Nd at 3.23–3.27 Å
Fe ×24 at 0.7500 0.0808 0.5000; neighbours 10 Fe at 2.40–2.73 Å, 2 Nd at 3.23 Å
Fe ×16 at 0.3186 0.8186 0.6814; neighbours 12 Fe at 2.56–2.85 Å, 2 Nd at 3.01–3.07 Å
Fe ×48 at 0.4096 0.2670 0.6861; neighbours 11 Fe at 2.41–2.61 Å, 1 Nd at 3.11 Å
Fe ×48 at 0.7276 0.4646 0.1032; neighbours 1 B at 2.03 Å, 10 Fe at 2.40–2.97 Å, 2 Nd at 3.10–3.30 Å
B ×24 at 0.7500 0.4366 0.5000; neighbours 1 B at 1.73 Å, 6 Fe at 2.03–2.16 Å, 2 Nd at 3.30 Å
Volume 347.2 Å³ per formula unit, formation energy −155 kJ/mol

---

NdFe4B4
Space group P4_2/n (No. 86), 18 atoms in the conventional cell, origin choice 2
Cell: a = 7.035 Å, c = 3.824 Å
Nd ×2 at 0.7500 0.7500 0.7500; neighbours 12 B at 2.78–3.34 Å, 12 Fe at 2.90–3.58 Å, 2 Nd at 3.82 Å
Fe ×8 at 0.8813 0.1362 0.6409; neighbours 5 B at 2.02–2.37 Å, 6 Fe at 2.45–2.76 Å, 3 Nd at 2.90–3.58 Å
B ×8 at 0.4161 0.5482 0.8568; neighbours 1 B at 1.75 Å, 5 Fe at 2.02–2.37 Å, 3 Nd at 2.78–3.34 Å
Volume 94.6 Å³ per formula unit, formation energy −318 kJ/mol